# Relaxed crystal structure (computed, machine-learned potential, ±0.7 kcal/mol per atom)

Ho2Mo3O12
Space group Pba2 (No. 32), 68 atoms in the conventional cell
Cell: a = 10.243 Å, b = 10.281 Å, c = 10.557 Å
Ho ×4 at 0.6871 0.0042 0.7518
Ho ×4 at 0.9926 0.1867 0.2773
Mo ×4 at 0.7046 0.0122 0.3706
Mo ×4 at 0.5025 0.2940 0.6573
Mo ×4 at 0.7417 0.2567 0.0141
O ×4 at 0.6910 0.0100 0.5357
O ×4 at 0.9754 0.1947 0.4938
O ×4 at 0.6270 0.4939 0.3253
O ×4 at 0.9937 0.3735 0.7053
O ×4 at 0.6604 0.3473 0.6944
O ×4 at 0.6558 0.1670 0.3195
O ×4 at 0.8814 0.1159 0.7355
O ×4 at 0.8875 0.3858 0.3039
O ×4 at 0.6218 0.3319 0.1079
O ×4 at 0.8200 0.3746 0.9201
O ×4 at 0.8542 0.1784 0.1144
O ×4 at 0.6665 0.1431 0.9133
Volume 277.9 Å³ per formula unit, formation energy -1031 kcal/mol